Relaxed crystal structure (calculated, from a machine-learned potential, ±0.07 eV per atom)

NpIrSn
Space group P-62m (No. 189), 9 atoms in the conventional cell
Cell: a = 7.363 Å, c = 3.989 Å
Np ×3 at 0.0000 0.5875 0.0000; neighbours 5 Ir at 2.99–3.04 Å, 6 Sn at 3.16–3.32 Å, 6 Np at 3.85–3.99 Å
Sn ×3 at 0.0000 0.2540 0.5000; neighbours 4 Ir at 2.73–2.79 Å, 6 Np at 3.16–3.32 Å, 2 Sn at 3.24 Å
Ir ×2 at 0.3333 0.6667 0.5000; neighbours 3 Sn at 2.79 Å, 6 Np at 2.99 Å
Ir ×1 at 0.0000 0.0000 0.0000; neighbours 6 Sn at 2.73 Å, 3 Np at 3.04 Å
Volume 62.4 Å³ per formula unit, formation energy -1.99 eV per formula unit
Same arrangement of atoms: CoNiAs, ZrNiAl, ZrCoSn, PrNiSn